# Relaxed crystal structures (computed, ±0.03 eV/atom)

Li9V19O48
Space group P1 (No. 1), 76 atoms in the conventional cell
Cell: a = 4.982 Å, b = 10.080 Å, c = 16.897 Å, α = 89.95 °, β = 89.68 °, γ = 89.72 °
Li: neighbours 5 to 6 O at 1.97–2.37 Å
V: neighbours 4 to 6 O at 1.61–2.06 Å
O: neighbours 1 to 3 V at 1.61–2.06 Å, 0 to 2 Li at 1.97–2.37 Å
Volume 848.5 Å³ per formula unit, formation energy -2.416 eV/atom

---

Na8Zn3SnP6O24
Space group P3 (No. 143), 126 atoms in the conventional cell
Cell: a = 8.943 Å, c = 21.282 Å
Na ×3 at 0.9664 0.6658 0.2517
Na ×3 at 0.9816 0.3054 0.7397
Na ×3 at 0.6261 0.9996 0.5810
Na ×3 at 0.6295 0.6295 0.0928
Na ×3 at 0.3095 0.3485 0.9173
Na ×3 at 0.3155 0.9715 0.4041
Na ×1 at 0.3333 0.6667 0.4969
Na ×1 at 0.3333 0.6667 0.0025
Na ×1 at 0.0000 0.0000 0.8279
Na ×1 at 0.0000 0.0000 0.3284
Na ×1 at 0.6667 0.3333 0.1692
Na ×1 at 0.6667 0.3333 0.6606
Zn ×1 at 0.3333 0.6667 0.3462
Zn ×1 at 0.3333 0.6667 0.8476
Zn ×1 at 0.3333 0.6667 0.6480
Zn ×1 at 0.3333 0.6667 0.1532
Zn ×1 at 0.0000 0.0000 0.6822
Zn ×1 at 0.0000 0.0000 0.1876
Zn ×1 at 0.6667 0.3333 0.0228
Zn ×1 at 0.6667 0.3333 0.5138
Zn ×1 at 0.6667 0.3333 0.3148
Sn ×1 at 0.0000 0.0000 0.9828
Sn ×1 at 0.0000 0.0000 0.4810
Sn ×1 at 0.6667 0.3333 0.8157
P ×3 at 0.6313 0.6643 0.2493
P ×3 at 0.6299 0.9683 0.7524
P ×3 at 0.2964 0.9970 0.5851
P ×3 at 0.2975 0.2991 0.0836
P ×3 at 0.9629 0.3289 0.9194
P ×3 at 0.9647 0.6344 0.4187
O ×3 at 0.5362 0.6688 0.3081
O ×3 at 0.5405 0.8754 0.8128
O ×3 at 0.1171 0.6387 0.6945
O ×3 at 0.1241 0.4685 0.1897
O ×3 at 0.2019 0.0018 0.6437
O ×3 at 0.1968 0.1920 0.1389
O ×3 at 0.7928 0.9905 0.0205
O ×3 at 0.7975 0.8102 0.5258
O ×3 at 0.8690 0.3361 0.9765
O ×3 at 0.8761 0.5401 0.4790
O ×3 at 0.4509 0.3065 0.3609
O ×3 at 0.4544 0.1462 0.8590
O ×3 at 0.3437 0.4886 0.4170
O ×3 at 0.3451 0.8580 0.9163
O ×3 at 0.3114 0.8343 0.5822
O ×3 at 0.3140 0.4765 0.0795
O ×3 at 0.0102 0.8204 0.7514
O ×3 at 0.0170 0.1892 0.2512
O ×3 at 0.9805 0.1634 0.9165
O ×3 at 0.9869 0.8212 0.4184
O ×3 at 0.6869 0.1619 0.0838
O ×3 at 0.6855 0.5260 0.5847
O ×3 at 0.6515 0.5036 0.2487
O ×3 at 0.6515 0.1548 0.7523
Volume 491.4 Å³ per formula unit, formation energy -2.421 eV/atom

---

Cr3Nb5Se20
Space group Pm (No. 6), 28 atoms in the conventional cell
Cell: a = 9.174 Å, b = 3.496 Å, c = 18.659 Å, β = 90.53 °
Nb ×1 at 0.4043 0.5000 0.6879
Nb ×1 at 0.9244 0.5000 0.1779
Nb ×1 at 0.0760 0.0000 0.8217
Nb ×1 at 0.5992 0.0000 0.3156
Nb ×1 at 0.1054 0.0000 0.5445
Cr ×1 at 0.6254 0.0000 0.0523
Cr ×1 at 0.3719 0.5000 0.9499
Cr ×1 at 0.8851 0.5000 0.4450
Se ×1 at 0.5858 0.0000 0.6297
Se ×1 at 0.1028 0.0000 0.1172
Se ×1 at 0.8950 0.5000 0.8808
Se ×1 at 0.4196 0.5000 0.3749
Se ×1 at 0.1889 0.0000 0.6858
Se ×1 at 0.7101 0.0000 0.1811
Se ×1 at 0.2901 0.5000 0.8210
Se ×1 at 0.8140 0.5000 0.3151
Se ×1 at 0.5762 0.0000 0.7552
Se ×1 at 0.0975 0.0000 0.2430
Se ×1 at 0.9058 0.5000 0.7549
Se ×1 at 0.4256 0.5000 0.2493
Se ×1 at 0.3184 0.5000 0.5469
Se ×1 at 0.8221 0.5000 0.0413
Se ×1 at 0.1747 0.0000 0.9588
Se ×1 at 0.6932 0.0000 0.4546
Se ×1 at 0.9131 0.5000 0.5792
Se ×1 at 0.4379 0.5000 0.0785
Se ×1 at 0.5591 0.0000 0.9238
Se ×1 at 0.0789 0.0000 0.4142
Volume 598.5 Å³ per formula unit, formation energy -0.744 eV/atom